Relaxed crystal structures (computed, ±0.07 eV/atom)

Y2NiCu
Space group P4/mmm (No. 123), 4 atoms in the conventional cell
Cell: a = 4.831 Å, c = 3.418 Å
Y ×2; neighbours 4 Ni at 2.96 Å, 4 Cu at 2.96 Å, 6 Y at 3.42 Å
Cu ×1; neighbours 8 Y at 2.96 Å
Ni ×1; neighbours 8 Y at 2.96 Å
Volume 79.8 Å³ per formula unit, formation energy -0.294 eV/atom

---

Y2Ni5Cu5
Space group Pmmm (No. 47), 12 atoms in the conventional cell
Cell: a = 3.956 Å, b = 4.959 Å, c = 8.568 Å
Y ×1; neighbours 6 Cu at 2.83–2.86 Å, 12 Ni at 3.16 Å, 2 Y at 3.96 Å
Y ×1; neighbours 10 Cu at 2.85–3.17 Å, 8 Ni at 3.18 Å, 2 Y at 3.96 Å
Cu ×2; neighbours 4 Ni at 2.44 Å, 5 Cu at 2.46–2.91 Å, 3 Y at 2.83–2.88 Å
Cu ×2; neighbours 6 Ni at 2.43 Å, 3 Cu at 2.85–2.86 Å, 3 Y at 2.85 Å
Cu ×1; neighbours 4 Cu at 2.46 Å, 4 Ni at 2.49 Å, 4 Y at 3.17 Å
Ni ×1; neighbours 4 Cu at 2.44 Å, 4 Ni at 2.46 Å, 4 Y at 3.17 Å
Ni ×4; neighbours 5 Cu at 2.43–2.49 Å, 3 Ni at 2.46–2.49 Å, 4 Y at 3.16 Å
Volume 168.1 Å³ per formula unit, formation energy -0.256 eV/atom

---

YbNiCu4
Space group F-43m (No. 216), 24 atoms in the conventional cell
Cell: a = 6.923 Å
Yb ×4; neighbours 12 Cu at 2.87 Å, 4 Ni at 3.00 Å
Cu ×16; neighbours 6 Cu at 2.43–2.47 Å, 3 Ni at 2.87 Å, 3 Yb at 2.87 Å
Ni ×4; neighbours 12 Cu at 2.87 Å, 4 Yb at 3.00 Å
Volume 83.0 Å³ per formula unit, formation energy -0.063 eV/atom

---

NiCu2Zn
Space group R3m (No. 160), 12 atoms in the conventional cell
Cell: a = 2.577 Å, c = 24.710 Å
Zn ×3; neighbours 3 Ni at 2.51 Å, 6 Zn at 2.58 Å, 3 Cu at 2.60 Å
Cu ×3; neighbours 9 Cu at 2.54–2.58 Å, 3 Zn at 2.60 Å
Cu ×3; neighbours 3 Ni at 2.51 Å, 9 Cu at 2.54–2.58 Å
Ni ×3; neighbours 3 Cu at 2.51 Å, 3 Zn at 2.51 Å, 6 Ni at 2.58 Å
Volume 47.4 Å³ per formula unit, formation energy -0.043 eV/atom

---

Np3Cu
Space group Fm-3m (No. 225), 16 atoms in the conventional cell
Cell: a = 6.587 Å
Np ×8; neighbours 4 Cu at 2.85 Å, 22 Np at 2.85–4.66 Å
Np ×4; neighbours 20 Np at 2.85–4.66 Å, 6 Cu at 3.29 Å
Cu ×4; neighbours 14 Np at 2.85–3.29 Å
Volume 71.4 Å³ per formula unit, formation energy 0.172 eV/atom

---

RbCuNpS3
Space group Cmcm (No. 63), 24 atoms in the conventional cell
Cell: a = 3.969 Å, b = 14.312 Å, c = 10.218 Å
Rb ×4; neighbours 8 S at 3.29–3.59 Å
Np ×4; neighbours 6 S at 2.69 Å
Cu ×4; neighbours 4 S at 2.31–2.39 Å
S ×8; neighbours 1 Cu at 2.31 Å, 2 Np at 2.70 Å, 3 Rb at 3.41–3.59 Å
S ×4; neighbours 2 Cu at 2.39 Å, 2 Np at 2.69 Å, 2 Rb at 3.29 Å
Volume 145.1 Å³ per formula unit, formation energy -1.505 eV/atom

---

CuO
Space group Pm-3m (No. 221), 6 atoms in the conventional cell
Cell: a = 3.887 Å
Cu ×3; neighbours 4 O at 1.94 Å
O ×3; neighbours 4 Cu at 1.94 Å
Volume 19.6 Å³ per formula unit, formation energy -0.356 eV/atom

---

Cu2O3
Space group P-1 (No. 2), 20 atoms in the conventional cell
Cell: a = 5.271 Å, b = 5.721 Å, c = 6.944 Å, α = 88.93 °, β = 88.99 °, γ = 80.88 °
Cu ×2; neighbours 5 O at 1.91–2.29 Å
Cu ×2; neighbours 5 O at 1.92–2.27 Å
Cu ×2; neighbours 5 O at 1.82–2.42 Å
Cu ×2; neighbours 6 O at 1.85–2.42 Å
O ×2; neighbours 1 O at 1.39 Å, 2 Cu at 1.96–2.30 Å
O ×2; neighbours 4 Cu at 1.82–2.29 Å
O ×2; neighbours 1 O at 1.38 Å, 3 Cu at 1.95–2.42 Å
O ×2; neighbours 4 Cu at 1.92–2.00 Å
O ×2; neighbours 4 Cu at 1.92–2.02 Å
O ×2; neighbours 4 Cu at 1.83–2.27 Å
Volume 51.7 Å³ per formula unit, formation energy -0.452 eV/atom

Relaxed crystal structure (±0.7 kcal/mol per atom)

### Cu2O
Space group Pn-3m (No. 224), 6 atoms in the conventional cell, origin choice 2
Cell: a = 4.261 Å
Cu ×4 at 0.5000 0.5000 0.0000
O ×2 at 0.7500 0.7500 0.7500
Volume 38.7 Å³ per formula unit, formation energy -42 kcal/mol
Same arrangement of atoms: Mg2P, Pt2O, Pd2O, Au2S